## Crystal structures (calculated, machine-learned potential, ±5 kJ/mol per atom)

CaV5H19O23
Space group P-1 (No. 2), 96 atoms in the conventional cell
Cell: a = 9.663 Å, b = 10.200 Å, c = 10.643 Å, α = 89.37 °, β = 77.07 °, γ = 69.33 °
Ca ×2 at 0.1608 0.7328 0.5881
V ×2 at 0.3506 0.9571 0.0510
V ×2 at 0.6672 0.7322 0.9032
V ×2 at 0.4815 0.9550 0.7550
V ×2 at 0.1806 0.1940 0.8949
V ×2 at 0.5292 0.7419 0.2118
H ×2 at 0.2543 0.9772 0.6109
H ×2 at 0.3405 0.9129 0.4702
H ×2 at 0.1563 0.9287 0.8043
H ×2 at 0.0047 0.9055 0.8559
H ×2 at 0.8680 0.9403 0.5599
H ×2 at 0.8181 0.8763 0.6886
H ×2 at 0.1535 0.2409 0.5064
H ×2 at 0.2144 0.2611 0.6262
H ×2 at 0.0101 0.6215 0.8230
H ×2 at 0.1474 0.4905 0.7584
H ×2 at 0.4816 0.6881 0.6039
H ×2 at 0.4687 0.5415 0.6183
H ×2 at 0.0450 0.7556 0.3503
H ×2 at 0.1781 0.8061 0.2923
H ×2 at 0.2261 0.4974 0.3831
H ×2 at 0.1741 0.4462 0.5161
H ×2 at 0.6268 0.5346 0.0396
H ×2 at 0.6473 0.3102 0.0688
H ×2 at 0.7983 0.3224 0.9918
O ×2 at 0.5744 0.8998 0.0676
O ×2 at 0.4471 0.8377 0.8976
O ×2 at 0.3260 0.1004 0.1817
O ×2 at 0.3312 0.8368 0.1561
O ×2 at 0.2810 0.0401 0.7674
O ×2 at 0.1796 0.0390 0.0152
O ×2 at 0.5299 0.1036 0.6801
O ×2 at 0.7331 0.6981 0.2056
O ×2 at 0.8391 0.7045 0.9521
O ×2 at 0.5871 0.6402 0.0420
O ×2 at 0.5394 0.8426 0.6329
O ×2 at 0.7170 0.6178 0.7850
O ×2 at 0.0095 0.2449 0.8794
O ×2 at 0.4840 0.6307 0.3014
O ×2 at 0.2462 0.9294 0.5358
O ×2 at 0.0969 0.8746 0.7879
O ×2 at 0.8964 0.8567 0.6075
O ×2 at 0.1324 0.3018 0.5835
O ×2 at 0.0869 0.5848 0.7431
O ×2 at 0.4162 0.6364 0.5989
O ×2 at 0.1152 0.7945 0.3728
O ×2 at 0.2115 0.5170 0.4745
O ×2 at 0.7017 0.3742 0.0497
Volume 476.9 Å³ per formula unit, formation energy -7757 kJ/mol

CaZn2H10O8
Space group P2_1/c (No. 14), 42 atoms in the conventional cell
Cell: a = 6.080 Å, b = 10.215 Å, c = 6.716 Å, β = 114.42 °
Ca ×2 at 0.5000 0.5000 0.0000
Zn ×4 at 0.9204 0.2129 0.3107
H ×4 at 0.9923 0.5167 0.7230
H ×4 at 0.8494 0.6182 0.4241
H ×4 at 0.3261 0.3709 0.3367
H ×4 at 0.6205 0.2684 0.4274
H ×4 at 0.3354 0.2936 0.1392
O ×4 at 0.7420 0.2026 0.5079
O ×4 at 0.8114 0.6708 0.5283
O ×4 at 0.0926 0.4407 0.7823
O ×4 at 0.4153 0.3681 0.2393
Volume 189.9 Å³ per formula unit, formation energy -2923 kJ/mol

Ca5P3H
Space group P6_3/mcm (No. 193), 18 atoms in the conventional cell
Cell: a = 8.215 Å, c = 6.529 Å
Ca ×4 at 0.6667 0.3333 0.0000
Ca ×6 at 0.7510 0.7510 0.7500
P ×6 at 0.3909 0.3909 0.7500
H ×2 at 0.0000 0.0000 0.0000
Volume 190.8 Å³ per formula unit, formation energy -1036 kJ/mol

CaPdH3
Space group Pm-3m (No. 221), 5 atoms in the conventional cell
Cell: a = 3.685 Å
Ca ×1 at 0.0000 0.0000 0.0000
H ×3 at 0.0000 0.5000 0.5000
Pd ×1 at 0.5000 0.5000 0.5000
Volume 50.0 Å³ per formula unit, formation energy -241 kJ/mol

Ca22Rh11H51
Space group P1 (No. 1), 84 atoms in the conventional cell
Cell: a = 5.035 Å, b = 5.073 Å, c = 45.552 Å, α = 87.60 °, β = 86.99 °, γ = 60.32 °
Ca: neighbours 8 to 12 H at 2.36–2.71 Å
H: neighbours 1 Rh at 1.66–1.78 Å, 4 Ca at 2.36–2.71 Å
Rh: neighbours 4 to 6 H at 1.66–1.78 Å
Volume 1009.5 Å³ per formula unit, formation energy -4677 kJ/mol

Ca2RuH6
Space group Fm-3m (No. 225), 36 atoms in the conventional cell
Cell: a = 7.155 Å
Ca ×8 at 0.7500 0.7500 0.7500
H ×24 at 0.0000 0.0000 0.7621
Ru ×4 at 0.5000 0.5000 0.0000
Volume 91.6 Å³ per formula unit, formation energy -562 kJ/mol

Ca5Sn3H
Space group I4/mcm (No. 140), 36 atoms in the conventional cell
Cell: a = 8.097 Å, c = 14.937 Å
Ca ×4 at 0.5000 0.5000 0.5000
Ca ×16 at 0.1619 0.6619 0.3483
Sn ×4 at 0.5000 0.5000 0.2500
Sn ×8 at 0.3737 0.8737 0.5000
H ×4 at 0.0000 0.5000 0.2500
Volume 244.8 Å³ per formula unit, formation energy -625 kJ/mol

Ca3SnH2
Space group Cmcm (No. 63), 24 atoms in the conventional cell
Cell: a = 8.833 Å, b = 11.299 Å, c = 5.200 Å
Ca ×4 at 0.0000 0.6098 0.2500
Ca ×8 at 0.7973 0.8883 0.2500
Sn ×4 at 0.0000 0.8070 0.7500
H ×8 at 0.6519 0.0000 0.0000
Volume 129.8 Å³ per formula unit, formation energy -404 kJ/mol